Crystal structures (calculated, from a machine-learned potential, ±0.03 eV per atom)

### Na3AsS3
Space group P2_13 (No. 198), 28 atoms in the conventional cell
Cell: a = 8.480 Å
Na ×4 at 0.0809 0.0809 0.0809; neighbours 6 S at 3.00–3.12 Å
Na ×4 at 0.8185 0.8185 0.8185; neighbours 6 S at 2.81–2.99 Å
Na ×4 at 0.3113 0.3113 0.3113; neighbours 6 S at 2.82–2.99 Å
As ×4 at 0.4709 0.0291 0.9709; neighbours 3 S at 2.25 Å
S ×12 at 0.2764 0.6058 0.5014; neighbours 1 As at 2.25 Å, 6 Na at 2.81–3.12 Å
Volume 152.4 Å³ per formula unit, formation energy -7.17 eV per formula unit
Same arrangement of atoms: Na3SbSe3, Na3AsSe3, Na3SbS3, Rb3SbSe3

### FeF3
Space group Cmcm (No. 63), 48 atoms in the conventional cell
Cell: a = 7.367 Å, b = 12.654 Å, c = 7.474 Å
Fe ×8 at 0.7500 0.7500 0.0000; neighbours 6 F at 1.92 Å
Fe ×4 at 0.5000 0.0000 0.0000; neighbours 6 F at 1.92 Å
F ×16 at 0.6835 0.8949 0.5396; neighbours 2 Fe at 1.92 Å
F ×8 at 0.5000 0.7160 0.0436; neighbours 2 Fe at 1.92 Å
F ×8 at 0.7162 0.7215 0.7500; neighbours 2 Fe at 1.92 Å
F ×4 at 0.5000 0.9651 0.2500; neighbours 2 Fe at 1.92 Å
Volume 58.1 Å³ per formula unit, formation energy -10.28 eV per formula unit

### WTe7Br5O
Space group Pcca (No. 54), 56 atoms in the conventional cell
Cell: a = 26.333 Å, b = 8.260 Å, c = 7.860 Å
Te ×4 at 0.5000 0.5000 0.5000; neighbours 4 Te at 2.94 Å
Te ×8 at 0.5774 0.7473 0.5706; neighbours 3 Te at 2.75–2.94 Å
Te ×8 at 0.5765 0.2488 0.4352; neighbours 3 Te at 2.76–2.94 Å
Te ×8 at 0.6435 0.4957 0.5083; neighbours 2 Te at 2.75 Å
W ×4 at 0.2500 0.0000 0.7927; neighbours 2 O at 1.73–2.20 Å, 4 Br at 2.50 Å
Br ×8 at 0.3417 0.0667 0.7482; neighbours 1 W at 2.50 Å
Br ×8 at 0.2303 0.2936 0.7498; neighbours 1 W at 2.50 Å
Br ×4 at 0.5000 0.0335 0.7500
O ×4 at 0.2500 0.0000 0.0127; neighbours 2 W at 1.73–2.20 Å
Volume 427.4 Å³ per formula unit, formation energy -5.98 eV per formula unit